Crystal structures (calculated, ±1.2 kcal/mol per atom)

### La3Au3Bi4
Space group I-43d (No. 220), 40 atoms in the conventional cell
Cell: a = 10.248 Å
La ×12 at 0.7500 0.8750 0.5000; neighbours 4 Au at 3.14 Å, 8 Bi at 3.51–3.59 Å, 8 La at 4.79 Å
Bi ×16 at 0.1631 0.6631 0.8369; neighbours 3 Au at 2.88 Å, 6 La at 3.51–3.59 Å
Au ×12 at 0.7500 0.3750 0.5000; neighbours 4 Bi at 2.88 Å, 4 La at 3.14 Å
Volume 269.1 Å³ per formula unit, formation energy -208 kcal/mol

### Zr3Fe2Sb3
Space group Pm (No. 6), 32 atoms in the conventional cell
Cell: a = 6.795 Å, b = 4.230 Å, c = 21.938 Å, β = 90.21 °
Zr ×1 at 0.4975 0.5000 0.9052; neighbours 4 Fe at 2.78–3.33 Å, 6 Sb at 2.96–3.13 Å, 6 Zr at 3.39–4.23 Å
Zr ×1 at 0.5014 0.5000 0.5745; neighbours 5 Fe at 2.78–3.36 Å, 6 Sb at 2.93–3.17 Å, 6 Zr at 3.42–4.23 Å
Zr ×1 at 0.5002 0.5000 0.2390; neighbours 5 Fe at 2.80–3.34 Å, 6 Sb at 2.94–3.15 Å, 6 Zr at 3.41–4.23 Å
Zr ×1 at 0.0029 0.5000 0.9239; neighbours 4 Fe at 2.75–3.37 Å, 6 Sb at 2.96–3.14 Å, 6 Zr at 3.39–4.23 Å
Zr ×1 at 0.9998 0.5000 0.5972; neighbours 5 Fe at 2.83–3.35 Å, 6 Sb at 2.95–3.30 Å, 6 Zr at 3.42–4.23 Å
Zr ×1 at 0.0039 0.5000 0.2612; neighbours 5 Fe at 2.81–3.37 Å, 6 Sb at 2.95–3.28 Å, 6 Zr at 3.41–4.23 Å
Zr ×1 at 0.4960 0.0000 0.7604; neighbours 2 Fe at 2.77–3.19 Å, 6 Sb at 2.87–3.04 Å, 6 Zr at 3.42–4.23 Å
Zr ×1 at 0.5069 0.0000 0.4291; neighbours 4 Fe at 2.82–3.30 Å, 6 Sb at 2.91–3.11 Å, 6 Zr at 3.36–4.23 Å
Zr ×1 at 0.5082 0.0000 0.0937; neighbours 4 Fe at 2.83–3.30 Å, 6 Sb at 2.91–3.11 Å, 6 Zr at 3.35–4.23 Å
Zr ×1 at 0.9964 0.0000 0.7397; neighbours 2 Fe at 2.80–3.17 Å, 6 Sb at 2.88–3.06 Å, 6 Zr at 3.42–4.23 Å
Zr ×1 at 0.9953 0.0000 0.4054; neighbours 4 Fe at 2.80–3.15 Å, 6 Sb at 2.90–3.21 Å, 6 Zr at 3.36–4.23 Å
Zr ×1 at 0.9956 0.0000 0.0710; neighbours 4 Fe at 2.79–3.18 Å, 6 Sb at 2.89–3.21 Å, 6 Zr at 3.35–4.23 Å
Fe ×1 at 0.8491 0.5000 0.4759; neighbours 4 Sb at 2.53–2.64 Å, 6 Zr at 2.80–3.30 Å, 2 Fe at 3.14 Å
Fe ×1 at 0.8490 0.5000 0.1406; neighbours 4 Sb at 2.53–2.64 Å, 6 Zr at 2.79–3.30 Å, 2 Fe at 3.15 Å
Fe ×1 at 0.6508 0.0000 0.9725; neighbours 4 Sb at 2.50–2.60 Å, 6 Zr at 2.78–3.37 Å
Fe ×1 at 0.6484 0.0000 0.6433; neighbours 4 Sb at 2.53–2.56 Å, 6 Zr at 2.77–3.35 Å
Fe ×1 at 0.6510 0.0000 0.3087; neighbours 4 Sb at 2.50–2.55 Å, 6 Zr at 2.80–3.37 Å
Fe ×1 at 0.1500 0.0000 0.8584; neighbours 4 Sb at 2.54–2.62 Å, 6 Zr at 2.75–3.33 Å
Fe ×1 at 0.1502 0.0000 0.5258; neighbours 4 Sb at 2.56–2.63 Å, 6 Zr at 2.83–3.36 Å, 2 Fe at 3.14 Å
Fe ×1 at 0.1525 0.0000 0.1910; neighbours 4 Sb at 2.56–2.66 Å, 6 Zr at 2.81–3.34 Å, 2 Fe at 3.15 Å
Sb ×1 at 0.2283 0.5000 0.7989; neighbours 2 Fe at 2.54 Å, 6 Zr at 2.92–3.14 Å
Sb ×1 at 0.2355 0.5000 0.4658; neighbours 3 Fe at 2.56–2.64 Å, 6 Zr at 2.92–3.30 Å
Sb ×1 at 0.2364 0.5000 0.1305; neighbours 3 Fe at 2.56–2.64 Å, 6 Zr at 2.92–3.28 Å
Sb ×1 at 0.7263 0.5000 0.7016; neighbours 2 Fe at 2.53 Å, 6 Zr at 2.92–3.17 Å
Sb ×1 at 0.7272 0.5000 0.3644; neighbours 3 Fe at 2.50–2.58 Å, 6 Zr at 2.93–3.15 Å
Sb ×1 at 0.7296 0.5000 0.0287; neighbours 3 Fe at 2.50–2.58 Å, 6 Zr at 2.93–3.13 Å
Sb ×1 at 0.7703 0.0000 0.8599; neighbours 2 Fe at 2.58–2.60 Å, 6 Zr at 2.87–3.06 Å
Sb ×1 at 0.7697 0.0000 0.5339; neighbours 4 Fe at 2.53–2.59 Å, 6 Zr at 2.91–3.21 Å
Sb ×1 at 0.7705 0.0000 0.1991; neighbours 4 Fe at 2.53–2.60 Å, 6 Zr at 2.91–3.21 Å
Sb ×1 at 0.2740 0.0000 0.9718; neighbours 2 Fe at 2.56–2.62 Å, 6 Zr at 2.89–3.11 Å
Sb ×1 at 0.2722 0.0000 0.6400; neighbours 2 Fe at 2.56–2.63 Å, 6 Zr at 2.88–3.04 Å
Sb ×1 at 0.2764 0.0000 0.3061; neighbours 2 Fe at 2.55–2.66 Å, 6 Zr at 2.90–3.11 Å
Volume 157.6 Å³ per formula unit, formation energy -113 kcal/mol